# Crystal structures (computed, machine-learned potential, ±0.05 eV per atom)

### Lu4Ni
Space group Fd-3m (No. 227), 40 atoms in the conventional cell, origin choice 2
Cell: a = 10.417 Å
Lu ×32 at 0.7620 0.2620 0.2620; neighbours 1 Ni at 2.47 Å, 12 Lu at 3.33–4.04 Å
Ni ×8 at 0.3750 0.8750 0.8750; neighbours 4 Lu at 2.47 Å
Volume 141.3 Å³ per formula unit, formation energy 1.67 eV per formula unit

---

### Fe2AsS3
Space group Pm (No. 6), 6 atoms in the conventional cell
Cell: a = 4.632 Å, b = 3.301 Å, c = 5.549 Å, β = 92.02 °
Fe ×1 at 0.4934 0.0000 0.5060; neighbours 5 S at 2.22–2.25 Å, 1 As at 2.30 Å
Fe ×1 at 0.0097 0.5000 0.9935; neighbours 4 S at 2.24–2.28 Å, 2 As at 2.36 Å
As ×1 at 0.6921 0.0000 0.1320; neighbours 1 S at 2.26 Å, 3 Fe at 2.30–2.36 Å
S ×1 at 0.3081 0.0000 0.8690; neighbours 3 Fe at 2.22–2.28 Å, 1 As at 2.26 Å
S ×1 at 0.2005 0.5000 0.3739; neighbours 3 Fe at 2.24–2.26 Å, 1 S at 2.37 Å
S ×1 at 0.7962 0.5000 0.6255; neighbours 3 Fe at 2.24 Å, 1 S at 2.37 Å
Volume 84.8 Å³ per formula unit, formation energy -2.87 eV per formula unit

---

### K2HgS4
Space group P-1 (No. 2), 7 atoms in the conventional cell
Cell: a = 5.385 Å, b = 6.210 Å, c = 6.377 Å, α = 92.58 °, β = 102.95 °, γ = 110.24 °
K ×2 at 0.9910 0.7286 0.2922; neighbours 7 S at 3.19–3.39 Å
Hg ×1 at 0.5000 0.0000 0.0000; neighbours 4 S at 2.36–2.99 Å
S ×2 at 0.9093 0.7439 0.7783; neighbours 1 S at 2.09 Å, 1 Hg at 2.99 Å, 4 K at 3.19–3.23 Å
S ×2 at 0.4838 0.2444 0.2871; neighbours 1 S at 2.09 Å, 1 Hg at 2.36 Å, 3 K at 3.28–3.39 Å
Volume 193.2 Å³ per formula unit, formation energy -4.72 eV per formula unit

---

### Li2Mn2F7
Space group P2_12_12_1 (No. 19), 44 atoms in the conventional cell
Cell: a = 6.722 Å, b = 7.754 Å, c = 11.217 Å
Li ×4 at 0.8399 0.5929 0.2632; neighbours 5 F at 1.89–2.03 Å
Li ×4 at 0.8657 0.4776 0.0354; neighbours 4 F at 1.81–2.00 Å
Mn ×4 at 0.8675 0.8376 0.7127; neighbours 5 F at 1.79–1.95 Å
Mn ×4 at 0.8950 0.9211 0.0481; neighbours 5 F at 1.96–2.17 Å
F ×4 at 0.8838 0.9390 0.5567; neighbours 2 Mn at 1.92–2.17 Å, 1 Li at 2.00 Å
F ×4 at 0.7708 0.3790 0.1797; neighbours 2 Li at 1.90–1.96 Å, 1 Mn at 1.95 Å
F ×4 at 0.8663 0.0402 0.2204; neighbours 2 Mn at 1.84–2.15 Å, 1 Li at 2.03 Å
F ×4 at 0.8899 0.6850 0.1102; neighbours 2 Li at 1.82–1.89 Å, 1 Mn at 1.96 Å
F ×4 at 0.8393 0.5285 0.4308; neighbours 2 Li at 1.81–1.94 Å, 1 Mn at 1.98 Å
F ×4 at 0.8869 0.2508 0.7986; neighbours 1 Mn at 1.79 Å, 1 Li at 1.99 Å
F ×4 at 0.8875 0.8413 0.8771; neighbours 2 Mn at 1.85–2.02 Å
Volume 146.2 Å³ per formula unit, formation energy -31.74 eV per formula unit

---

### Tm8Rh5C12
Space group C2/m (No. 12), 50 atoms in the conventional cell
Cell: a = 27.667 Å, b = 3.440 Å, c = 7.225 Å, β = 94.81 °
Tm ×4 at 0.7067 0.0000 0.6141; neighbours 9 C at 2.37–2.77 Å, 2 Rh at 3.07 Å, 10 Tm at 3.44–4.72 Å
Tm ×4 at 0.6999 0.0000 0.1090; neighbours 9 C at 2.29–2.83 Å, 2 Rh at 3.03 Å, 10 Tm at 3.44–4.62 Å
Tm ×4 at 0.5881 0.0000 0.3297; neighbours 6 C at 2.54–2.58 Å, 6 Rh at 2.82–3.30 Å, 7 Tm at 3.44–3.90 Å
Tm ×4 at 0.5470 0.0000 0.7996; neighbours 6 C at 2.58–3.25 Å, 6 Rh at 2.81–2.98 Å, 8 Tm at 3.44–4.72 Å
Rh ×2 at 0.5000 0.5000 0.5000; neighbours 2 C at 1.95 Å, 8 Tm at 2.98–3.30 Å, 4 Rh at 3.24–3.44 Å
Rh ×4 at 0.8879 0.0000 0.9984; neighbours 2 C at 2.00 Å, 3 Rh at 2.69–3.44 Å, 6 Tm at 2.81–3.05 Å
Rh ×4 at 0.8849 0.0000 0.3700; neighbours 2 C at 2.06–2.36 Å, 4 Rh at 2.69–3.44 Å, 6 Tm at 2.82–3.07 Å
C ×4 at 0.9778 0.0000 0.7495; neighbours 1 C at 1.29 Å, 1 Rh at 1.95 Å, 4 Tm at 2.54–2.58 Å
C ×4 at 0.9522 0.0000 0.8906; neighbours 1 C at 1.29 Å, 1 Rh at 2.00 Å, 6 Tm at 2.54–3.25 Å
C ×4 at 0.8312 0.0000 0.1541; neighbours 1 C at 1.33 Å, 2 Rh at 2.01–2.06 Å, 4 Tm at 2.65–2.67 Å
C ×4 at 0.7829 0.0000 0.1367; neighbours 1 C at 1.33 Å, 5 Tm at 2.29–2.55 Å
C ×4 at 0.8420 0.0000 0.6383; neighbours 1 C at 1.36 Å, 1 Rh at 2.36 Å, 6 Tm at 2.58–2.83 Å
C ×4 at 0.7927 0.0000 0.6345; neighbours 1 C at 1.36 Å, 5 Tm at 2.37–2.52 Å
Volume 342.7 Å³ per formula unit, formation energy -11.71 eV per formula unit

---

### ErHfRu2
Space group Fm-3m (No. 225), 16 atoms in the conventional cell
Cell: a = 6.543 Å
Er ×4 at 0.0000 0.0000 0.0000; neighbours 8 Ru at 2.83 Å, 6 Hf at 3.27 Å, 12 Er at 4.63 Å
Hf ×4 at 0.0000 0.0000 0.5000; neighbours 8 Ru at 2.83 Å, 6 Er at 3.27 Å
Ru ×8 at 0.7500 0.7500 0.7500; neighbours 4 Hf at 2.83 Å, 4 Er at 2.83 Å, 6 Ru at 3.27 Å
Volume 70.0 Å³ per formula unit, formation energy -2.39 eV per formula unit

---

### Nd3Au3Bi4
Space group I-43d (No. 220), 40 atoms in the conventional cell
Cell: a = 10.104 Å
Nd ×12 at 0.2500 0.3750 0.0000; neighbours 4 Au at 3.09 Å, 8 Bi at 3.44–3.56 Å, 8 Nd at 4.73 Å
Bi ×16 at 0.3386 0.6614 0.1614; neighbours 3 Au at 2.85 Å, 6 Nd at 3.44–3.56 Å
Au ×12 at 0.2500 0.8750 0.0000; neighbours 4 Bi at 2.85 Å, 4 Nd at 3.09 Å
Volume 257.9 Å³ per formula unit, formation energy -8.50 eV per formula unit

---

### Li5Co4O8
Space group P6_3mc (No. 186), 34 atoms in the conventional cell
Cell: a = 5.711 Å, c = 9.449 Å
Li ×6 at 0.1937 0.8063 0.0588; neighbours 6 O at 1.91–2.33 Å
Li ×2 at 0.3333 0.6667 0.2779; neighbours 6 O at 2.00–2.06 Å
Li ×2 at 0.0000 0.0000 0.4823; neighbours 4 O at 1.77–1.86 Å
Co ×2 at 0.3333 0.6667 0.5266; neighbours 6 O at 2.08 Å
Co ×6 at 0.6640 0.8320 0.7857; neighbours 6 O at 1.93–1.95 Å
O ×6 at 0.1602 0.8398 0.3992; neighbours 4 Li at 1.77–2.33 Å, 3 Co at 1.95–2.09 Å
O ×6 at 0.4914 0.9828 0.6716; neighbours 3 Li at 1.91–2.00 Å, 3 Co at 1.93–2.08 Å
O ×2 at 0.3333 0.6667 0.8947; neighbours 3 Co at 1.93 Å, 3 Li at 2.08 Å
O ×2 at 0.0000 0.0000 0.1788; neighbours 4 Li at 1.86–2.23 Å, 3 Co at 1.94 Å
Volume 133.4 Å³ per formula unit, formation energy -28.35 eV per formula unit